Relaxed crystal structure (computed, machine-learned potential, ±0.03 eV per atom)

CoSm2Te2S2O14
Space group P-1 (No. 2), 21 atoms in the conventional cell
Cell: a = 5.278 Å, b = 7.885 Å, c = 8.125 Å, α = 63.85 °, β = 72.93 °, γ = 85.51 °
Sm ×2 at 0.9200 0.7493 0.9844; neighbours 8 O at 2.31–2.55 Å
Co ×1 at 0.0000 0.0000 0.5000; neighbours 6 O at 2.04–2.10 Å
Te ×2 at 0.4870 0.7306 0.6571; neighbours 3 O at 1.87–1.89 Å
S ×2 at 0.2351 0.7521 0.2558; neighbours 4 O at 1.46–1.50 Å
O ×2 at 0.1071 0.5908 0.2603; neighbours 1 S at 1.47 Å, 1 Sm at 2.49 Å
O ×2 at 0.1230 0.7723 0.4332; neighbours 1 S at 1.46 Å, 1 Co at 2.10 Å
O ×2 at 0.5215 0.7313 0.2246; neighbours 1 S at 1.47 Å, 1 Sm at 2.38 Å
O ×2 at 0.1813 0.9208 0.0908; neighbours 1 S at 1.50 Å, 2 Sm at 2.45–2.55 Å
O ×2 at 0.2570 0.5621 0.8909; neighbours 1 Te at 1.88 Å, 2 Sm at 2.35–2.39 Å
O ×2 at 0.7222 0.8084 0.7468; neighbours 1 Te at 1.87 Å, 1 Co at 2.10 Å, 1 Sm at 2.31 Å
O ×2 at 0.2550 0.9241 0.6635; neighbours 1 Te at 1.89 Å, 1 Co at 2.04 Å, 1 Sm at 2.52 Å
Volume 289.7 Å³ per formula unit, formation energy -44.42 eV per formula unit